Relaxed crystal structures (computed, ±0.05 eV per atom)

### Nd4Fe3B6
Space group R-3m (No. 166), 39 atoms in the conventional cell
Cell: a = 5.343 Å, c = 22.422 Å
Nd ×6; neighbours 6 B at 2.70 Å, 7 Nd at 3.08–4.61 Å, 7 Fe at 3.20–3.53 Å
Nd ×6; neighbours 6 B at 2.69 Å, 8 Nd at 3.08–4.61 Å, 6 Fe at 3.20–3.53 Å
Fe ×3; neighbours 2 Fe at 2.55 Å, 12 Nd at 3.53 Å
Fe ×6; neighbours 6 B at 2.14 Å, 1 Fe at 2.55 Å, 7 Nd at 3.20–3.22 Å
B ×18; neighbours 3 B at 1.78 Å, 2 Fe at 2.14 Å, 4 Nd at 2.69 Å
Volume 184.7 Å³ per formula unit, formation energy -4.74 eV per formula unit

### BaGa2O4
Space group P6_3 (No. 173), 56 atoms in the conventional cell
Cell: a = 10.677 Å, c = 8.781 Å
Ba ×6; neighbours 8 O at 2.60–3.35 Å
Ba ×2; neighbours 9 O at 2.71–2.99 Å
Ga ×6; neighbours 4 O at 1.83–1.85 Å
Ga ×6; neighbours 4 O at 1.82–1.84 Å
Ga ×2; neighbours 4 O at 1.84–1.86 Å
Ga ×2; neighbours 4 O at 1.82–1.87 Å
O ×6; neighbours 2 Ga at 1.84 Å, 2 Ba at 2.60–3.35 Å
O ×6; neighbours 2 Ga at 1.82–1.84 Å, 2 Ba at 2.76–2.92 Å
O ×6; neighbours 2 Ga at 1.82 Å, 2 Ba at 2.71–2.99 Å
O ×6; neighbours 2 Ga at 1.83 Å, 2 Ba at 2.63–2.93 Å
O ×2; neighbours 2 Ga at 1.86 Å, 3 Ba at 2.91 Å
O ×6; neighbours 2 Ga at 1.84 Å, 2 Ba at 2.79–3.03 Å
Volume 108.4 Å³ per formula unit, formation energy -18.24 eV per formula unit

### C2N4TeO8
Space group Cc (No. 9), 60 atoms in the conventional cell
Cell: a = 10.951 Å, b = 8.369 Å, c = 11.419 Å, β = 113.32 °
Te ×4; neighbours 2 O at 1.81 Å, 1 N at 2.04 Å
C ×4; neighbours 2 N at 1.25–1.41 Å, 1 O at 1.32 Å
C ×4; neighbours 2 N at 1.24–1.44 Å, 1 O at 1.32 Å
N ×4; neighbours 1 C at 1.41 Å, 1 N at 1.44 Å, 1 O at 1.59 Å
N ×4; neighbours 1 C at 1.44 Å, 1 N at 1.44 Å, 1 O at 1.55 Å
N ×4; neighbours 1 C at 1.25 Å, 1 Te at 2.04 Å
N ×4; neighbours 1 C at 1.24 Å
O ×4; neighbours 1 O at 1.21 Å
O ×4; neighbours 1 O at 1.20 Å
O ×4; neighbours 1 Te at 1.81 Å
O ×4; neighbours 1 Te at 1.82 Å
O ×4; neighbours 1 O at 1.21 Å
O ×4; neighbours 1 O at 1.20 Å
O ×4; neighbours 1 C at 1.32 Å, 1 N at 1.59 Å
O ×4; neighbours 1 C at 1.32 Å, 1 N at 1.55 Å
Volume 240.3 Å³ per formula unit, formation energy 7.57 eV per formula unit

### Na14Ca5Zr3Si6S6O48
Space group P1 (No. 1), 246 atoms in the conventional cell
Cell: a = 9.186 Å, b = 15.928 Å, c = 22.030 Å, α = 91.41 °, β = 90.72 °, γ = 90.60 °
Na: neighbours 4 to 9 O at 2.16–3.04 Å
Ca: neighbours 6 to 8 O at 2.14–3.13 Å
Zr: neighbours 6 to 7 O at 1.93–2.40 Å
Si: neighbours 4 O at 1.58–1.72 Å
S: neighbours 4 O at 1.44–1.51 Å
O: neighbours 0 to 1 Si at 1.58–1.72 Å, 0 to 1 Zr at 1.93–2.40 Å, 0 to 2 Ca at 2.14–3.13 Å, 0 to 4 Na at 2.16–3.04 Å, 0 to 1 S at 1.44–1.51 Å
Volume 1074.0 Å³ per formula unit, formation energy -214.33 eV per formula unit

### Ag2O3
Space group P1 (No. 1), 20 atoms in the conventional cell
Cell: a = 3.589 Å, b = 5.797 Å, c = 13.611 Å, α = 90.20 °, β = 90.16 °, γ = 108.02 °
Ag ×1; neighbours 4 O at 1.96–2.05 Å
Ag ×1; neighbours 4 O at 1.96–2.05 Å
Ag ×1; neighbours 4 O at 1.96–2.06 Å
Ag ×1; neighbours 4 O at 1.96–2.06 Å
Ag ×1; neighbours 5 O at 1.95–2.74 Å
Ag ×1; neighbours 5 O at 1.95–2.75 Å
Ag ×1; neighbours 4 O at 1.95–2.11 Å
Ag ×1; neighbours 4 O at 1.96–2.11 Å
O ×1; neighbours 4 Ag at 2.04–2.11 Å
O ×1; neighbours 4 Ag at 2.04–2.11 Å
O ×1; neighbours 2 Ag at 1.96 Å
O ×1; neighbours 2 Ag at 1.96 Å
O ×1; neighbours 3 Ag at 1.96–2.75 Å
O ×1; neighbours 3 Ag at 1.96–2.74 Å
O ×1; neighbours 3 Ag at 1.99–2.08 Å
O ×1; neighbours 3 Ag at 1.99–2.08 Å
O ×1; neighbours 3 Ag at 1.99–2.09 Å
O ×1; neighbours 3 Ag at 1.99–2.09 Å
O ×1; neighbours 2 Ag at 1.95 Å
O ×1; neighbours 2 Ag at 1.95 Å
Volume 67.3 Å³ per formula unit, formation energy 1.27 eV per formula unit

### Nd2AgCd
Space group Fm-3m (No. 225), 16 atoms in the conventional cell
Cell: a = 7.497 Å
Nd ×8; neighbours 4 Cd at 3.25 Å, 4 Ag at 3.25 Å, 6 Nd at 3.75 Å
Cd ×4; neighbours 8 Nd at 3.25 Å
Ag ×4; neighbours 8 Nd at 3.25 Å
Volume 105.3 Å³ per formula unit, formation energy -1.10 eV per formula unit